R4B4O11F2, R = Pr, Nd, Eu, Gd and Dy, space group C2/c (No. 15) (calculated, ±0.03 eV/atom)

compound    a (Å)   b (Å)  c (Å)   β (°)  energy of formation (eV/atom)
Pr4B4O11F2  13.883  4.691  13.908  90.9   -3.485
Nd4B4O11F2  13.799  4.670  13.856  91.0   -3.488
Eu4B4O11F2  13.610  4.625  13.705  91.1   -3.309
Gd4B4O11F2  13.533  4.607  13.677  91.2   -3.484
Dy4B4O11F2  13.410  4.574  13.593  91.3   -3.493

L4BClO7, L = Eu, Gd, Tb and Dy, space group P2_1/c (No. 14)

| compound | a (Å) | b (Å) | c (Å) | β (°) | L–O distance (Å) | energy of formation (eV/atom) |
| --- | --- | --- | --- | --- | --- | --- |
| Eu4BClO7 | 8.743 | 8.142 | 12.506 | 121.8 | 2.23 | -3.315 |
| Gd4BClO7 | 8.701 | 8.102 | 12.440 | 121.5 | 2.23 | -3.591 |
| Tb4BClO7 | 8.626 | 8.050 | 12.325 | 120.9 | 2.21 | -3.612 |
| Dy4BClO7 | 8.571 | 8.016 | 12.225 | 120.4 | 2.20 | -3.622 |